Crystal structures (calculated, ±5 kJ/mol per atom)

Ni2P2O7
Space group P2_1/c (No. 14), 44 atoms in the conventional cell
Cell: a = 6.911 Å, b = 8.234 Å, c = 8.932 Å, β = 113.75 °
Ni ×4 at 0.3053 0.4412 0.6775; neighbours 5 O at 1.96–2.06 Å
Ni ×4 at 0.7690 0.5736 0.8908; neighbours 6 O at 2.02–2.15 Å
P ×4 at 0.0594 0.7705 0.7429; neighbours 4 O at 1.49–1.59 Å
P ×4 at 0.5300 0.2252 0.9661; neighbours 4 O at 1.52–1.57 Å
O ×4 at 0.7503 0.1669 0.0963; neighbours 2 P at 1.57–1.59 Å
O ×4 at 0.6219 0.7640 0.9494; neighbours 1 P at 1.52 Å, 2 Ni at 2.03–2.05 Å
O ×4 at 0.1227 0.2614 0.7023; neighbours 1 P at 1.52 Å, 2 Ni at 2.01–2.04 Å
O ×4 at 0.5527 0.3888 0.8957; neighbours 1 P at 1.52 Å, 2 Ni at 2.06–2.15 Å
O ×4 at 0.0223 0.9064 0.6190; neighbours 1 P at 1.52 Å, 2 Ni at 2.02–2.09 Å
O ×4 at 0.4762 0.0880 0.8419; neighbours 1 P at 1.52 Å, 2 Ni at 2.00–2.09 Å
O ×4 at 0.1158 0.6118 0.6909; neighbours 1 P at 1.49 Å, 1 Ni at 1.96 Å
Volume 116.3 Å³ per formula unit, formation energy -2269 kJ/mol

Li3Ti4O8
Space group P2_1 (No. 4), 30 atoms in the conventional cell
Cell: a = 5.053 Å, b = 9.524 Å, c = 5.655 Å, β = 90.47 °
Li ×2 at 0.9390 0.1094 0.3824; neighbours 6 O at 1.93–2.31 Å
Li ×2 at 0.4167 0.1079 0.6296; neighbours 6 O at 1.93–2.24 Å
Li ×2 at 0.0820 0.8871 0.1263; neighbours 6 O at 1.96–2.21 Å
Ti ×2 at 0.1142 0.6189 0.1248; neighbours 6 O at 1.93–2.10 Å, 1 Ti at 2.78 Å
Ti ×2 at 0.4020 0.3777 0.6361; neighbours 6 O at 1.96–2.09 Å, 1 Ti at 2.88 Å
Ti ×2 at 0.9038 0.3713 0.3599; neighbours 6 O at 1.95–2.07 Å
Ti ×2 at 0.5792 0.6311 0.8670; neighbours 6 O at 1.92–2.15 Å, 2 Ti at 2.78–2.88 Å
O ×2 at 0.4283 0.7449 0.1419; neighbours 3 Ti at 1.97–2.05 Å, 2 Li at 1.99–2.21 Å
O ×2 at 0.0663 0.2528 0.6283; neighbours 3 Li at 2.03–2.24 Å, 3 Ti at 2.06–2.10 Å
O ×2 at 0.5658 0.2490 0.3764; neighbours 3 Ti at 1.92–2.09 Å, 2 Li at 2.11–2.31 Å
O ×2 at 0.9493 0.7422 0.8735; neighbours 3 Ti at 1.95–2.15 Å, 2 Li at 2.01–2.09 Å
O ×2 at 0.7679 0.5118 0.1129; neighbours 2 Li at 1.96 Å, 3 Ti at 2.03–2.05 Å
O ×2 at 0.7420 0.4931 0.6140; neighbours 3 Li at 1.93–1.99 Å, 3 Ti at 2.02–2.11 Å
O ×2 at 0.2372 0.4967 0.3823; neighbours 2 Li at 1.93–2.05 Å, 3 Ti at 1.96–2.07 Å
O ×2 at 0.2485 0.5032 0.8720; neighbours 3 Ti at 1.93–2.07 Å, 2 Li at 1.99 Å
Volume 136.1 Å³ per formula unit, formation energy -4232 kJ/mol

Na2ZrCPO10
Space group C2/m (No. 12), 60 atoms in the conventional cell
Cell: a = 12.274 Å, b = 6.593 Å, c = 11.277 Å, β = 118.66 °
Na ×8 at 0.5328 0.7475 0.8175; neighbours 6 O at 2.25–2.75 Å
Zr ×4 at 0.1790 0.0000 0.6307; neighbours 7 O at 2.05–2.21 Å
P ×4 at 0.2530 0.5000 0.6284; neighbours 4 O at 1.50–1.56 Å
C ×4 at 0.3031 0.0000 0.8980; neighbours 3 O at 1.24–1.32 Å
O ×8 at 0.1875 0.6882 0.6454; neighbours 1 P at 1.54 Å, 1 Zr at 2.06 Å
O ×4 at 0.2721 0.0000 0.5209; neighbours 1 P at 1.56 Å, 1 Zr at 2.05 Å
O ×4 at 0.3894 0.5000 0.7260; neighbours 1 P at 1.50 Å, 2 Na at 2.25 Å
O ×4 at 0.6411 0.0000 0.9766; neighbours 1 C at 1.24 Å, 2 Na at 2.34 Å
O ×4 at 0.3566 0.0000 0.8218; neighbours 1 C at 1.31 Å, 1 Zr at 2.21 Å, 2 Na at 2.75 Å
O ×4 at 0.1805 0.0000 0.8272; neighbours 1 C at 1.32 Å, 1 Zr at 2.21 Å, 2 Na at 2.40 Å
O ×4 at 0.5137 0.5000 0.4409; neighbours 1 O at 1.52 Å, 2 Zr at 2.10–2.13 Å
O ×4 at 0.4863 0.0000 0.6526; neighbours 2 Na at 2.35 Å
O ×4 at 0.5510 0.5000 0.0048; neighbours 1 O at 1.20 Å, 2 Na at 2.59 Å
Volume 200.2 Å³ per formula unit, formation energy -2808 kJ/mol

CuH4SeO5
Space group P2_12_12_1 (No. 19), 44 atoms in the conventional cell
Cell: a = 6.605 Å, b = 7.357 Å, c = 9.091 Å
Cu ×4 at 0.7757 0.5370 0.4006; neighbours 5 O at 1.95–2.27 Å
H ×4 at 0.6923 0.8751 0.4578; neighbours 1 O at 0.99 Å
H ×4 at 0.8792 0.8155 0.5555; neighbours 1 O at 0.99 Å
H ×4 at 0.0107 0.4467 0.1580; neighbours 1 O at 0.97 Å
H ×4 at 0.0679 0.6455 0.1796; neighbours 1 O at 0.98 Å
Se ×4 at 0.4814 0.2078 0.3597; neighbours 3 O at 1.69 Å
O ×4 at 0.7249 0.2805 0.3610; neighbours 1 Se at 1.69 Å, 1 Cu at 1.95 Å
O ×4 at 0.5013 0.0217 0.4697; neighbours 1 Se at 1.70 Å, 1 Cu at 1.95 Å
O ×4 at 0.4805 0.1068 0.1910; neighbours 1 Se at 1.70 Å, 1 Cu at 1.96 Å
O ×4 at 0.8125 0.7943 0.4594; neighbours 2 H at 0.99 Å, 1 Cu at 1.98 Å
O ×4 at 0.9525 0.5619 0.1880; neighbours 2 H at 0.97 Å, 1 Cu at 2.27 Å
Volume 110.4 Å³ per formula unit, formation energy -1094 kJ/mol